Crystal structure (computed, machine-learned potential, ±3 kJ/mol per atom)

### CF4
Space group C2/c (No. 15), 20 atoms in the conventional cell
Cell: a = 8.369 Å, b = 4.242 Å, c = 8.334 Å, β = 120.12 °
C ×4 at 0.5000 0.6821 0.7500; neighbours 4 F at 1.32 Å
F ×8 at 0.3999 0.8612 0.7948; neighbours 1 C at 1.32 Å
F ×8 at 0.3905 0.4972 0.1077; neighbours 1 C at 1.32 Å
Volume 64.0 Å³ per formula unit, formation energy −963 kJ/mol